## Crystal structures of Cu3SbS4 (computed, machine-learned potential, ±1.2 kcal/mol)

a) I-42m, 153.8 Å³ per formula unit, energy above the lowest 0.0 kcal/mol
   Cu: 4 S at 2.30–2.31 Å
   Sb: 4 S at 2.38 Å
   S: 3 Cu at 2.30–2.31 Å, 1 Sb at 2.38 Å

b) Pmn2_1, 154.2 Å³ per formula unit, energy above the lowest 0.6 kcal/mol
   Cu: 4 S at 2.29–2.33 Å
   Sb: 4 S at 2.37 Å
   S: 3 Cu at 2.29–2.33 Å, 1 Sb at 2.37 Å

c) P1, 191.6 Å³ per formula unit, energy above the lowest 37.8 kcal/mol
   Cu: 2 to 3 S at 2.16–2.45 Å
   Sb: 4 S at 2.31–2.44 Å
   S: 1 to 3 Cu at 2.16–2.45 Å, 1 Sb at 2.31–2.44 Å